Crystal structures (calculated, ±0.03 eV/atom)

LiSbP4O12
Space group C222_1 (No. 20), 144 atoms in the conventional cell
Cell: a = 10.303 Å, b = 11.586 Å, c = 16.848 Å
Li ×8; neighbours 3 O at 1.89–1.95 Å
Sb ×8; neighbours 4 O at 2.06–2.42 Å
P ×8; neighbours 4 O at 1.48–1.61 Å
P ×8; neighbours 4 O at 1.48–1.59 Å
P ×4; neighbours 4 O at 1.49–1.58 Å
P ×8; neighbours 4 O at 1.47–1.61 Å
P ×4; neighbours 4 O at 1.49–1.59 Å
O ×8; neighbours 1 P at 1.48 Å, 1 Li at 1.95 Å
O ×8; neighbours 1 P at 1.48 Å, 1 Sb at 2.42 Å
O ×8; neighbours 1 P at 1.48 Å
O ×8; neighbours 1 P at 1.51 Å, 1 Sb at 2.13 Å
O ×8; neighbours 2 P at 1.58 Å
O ×8; neighbours 1 P at 1.49 Å, 1 Sb at 2.15 Å
O ×8; neighbours 1 P at 1.50 Å, 1 Sb at 2.06 Å
O ×8; neighbours 2 P at 1.59 Å
O ×8; neighbours 2 P at 1.58–1.61 Å
O ×8; neighbours 2 P at 1.57–1.61 Å
O ×8; neighbours 1 P at 1.47 Å, 1 Li at 1.89 Å
O ×8; neighbours 1 P at 1.49 Å, 1 Li at 1.95 Å
Volume 251.4 Å³ per formula unit, formation energy -2.273 eV/atom

LiSbP4O12
Space group C2/c (No. 15), 72 atoms in the conventional cell
Cell: a = 11.721 Å, b = 8.188 Å, c = 10.752 Å, β = 118.43 °
Li ×4; neighbours 4 O at 1.96–2.02 Å
Sb ×4; neighbours 4 O at 2.07–2.20 Å
P ×8; neighbours 4 O at 1.47–1.58 Å
P ×8; neighbours 4 O at 1.47–1.60 Å
O ×8; neighbours 1 P at 1.47 Å, 1 Li at 2.02 Å
O ×8; neighbours 1 P at 1.47 Å, 1 Li at 1.96 Å
O ×8; neighbours 2 P at 1.58 Å
O ×8; neighbours 1 P at 1.51 Å, 1 Sb at 2.07 Å
O ×8; neighbours 1 P at 1.50 Å, 1 Sb at 2.20 Å
O ×8; neighbours 2 P at 1.58–1.60 Å
Volume 226.8 Å³ per formula unit, formation energy -2.306 eV/atom

LiSbPO5
Space group P1 (No. 1), 16 atoms in the conventional cell
Cell: a = 5.201 Å, b = 5.621 Å, c = 7.433 Å, α = 107.47 °, β = 103.14 °, γ = 99.06 °
Li ×1; neighbours 5 O at 1.99–2.28 Å
Li ×1; neighbours 4 O at 1.92–2.06 Å
Sb ×1; neighbours 6 O at 1.86–2.07 Å
Sb ×1; neighbours 4 O at 2.06–2.37 Å
P ×1; neighbours 4 O at 1.49–1.58 Å
P ×1; neighbours 4 O at 1.51–1.56 Å
O ×1; neighbours 2 Sb at 1.91–2.06 Å, 1 Li at 1.99 Å
O ×1; neighbours 1 P at 1.58 Å, 1 Sb at 2.02 Å, 1 Li at 2.04 Å
O ×1; neighbours 1 P at 1.56 Å, 1 Sb at 2.07 Å, 1 Li at 2.18 Å
O ×1; neighbours 1 P at 1.53 Å, 1 Li at 2.06 Å, 1 Sb at 2.20 Å
O ×1; neighbours 1 P at 1.49 Å, 1 Li at 1.93 Å
O ×1; neighbours 1 P at 1.53 Å, 1 Sb at 2.07 Å
O ×1; neighbours 1 P at 1.51 Å, 1 Li at 1.99 Å, 1 Sb at 2.37 Å
O ×1; neighbours 1 P at 1.55 Å, 1 Sb at 1.98 Å
O ×1; neighbours 1 P at 1.56 Å, 1 Sb at 2.03 Å, 1 Li at 2.28 Å
O ×1; neighbours 1 Sb at 1.86 Å, 2 Li at 1.92–2.07 Å
Volume 97.9 Å³ per formula unit, formation energy -2.127 eV/atom

Li3SbP2O8
Space group P2_1/c (No. 14), 112 atoms in the conventional cell
Cell: a = 19.631 Å, b = 5.203 Å, c = 12.436 Å, β = 103.75 °
Li ×4; neighbours 4 O at 1.96–2.26 Å
Li ×4; neighbours 4 O at 1.88–2.28 Å
Li ×4; neighbours 6 O at 1.94–2.48 Å
Li ×4; neighbours 4 O at 1.94–2.48 Å
Li ×4; neighbours 4 O at 1.92–2.09 Å
Li ×4; neighbours 4 O at 1.92–2.30 Å
Sb ×4; neighbours 4 O at 2.01–2.22 Å
Sb ×4; neighbours 4 O at 2.04–2.27 Å
P ×4; neighbours 4 O at 1.51–1.60 Å
P ×4; neighbours 4 O at 1.50–1.59 Å
P ×4; neighbours 4 O at 1.52–1.58 Å
P ×4; neighbours 4 O at 1.51–1.57 Å
O ×4; neighbours 1 P at 1.56 Å, 1 Sb at 2.18 Å, 3 Li at 2.26–2.48 Å
O ×4; neighbours 1 P at 1.60 Å, 1 Sb at 2.01 Å, 1 Li at 2.29 Å
O ×4; neighbours 1 P at 1.51 Å, 2 Li at 1.96–2.06 Å
O ×4; neighbours 1 P at 1.51 Å, 1 Li at 1.96 Å
O ×4; neighbours 1 P at 1.58 Å, 1 Sb at 2.06 Å, 2 Li at 2.07–2.20 Å
O ×4; neighbours 1 P at 1.50 Å, 2 Li at 1.88–1.94 Å
O ×4; neighbours 1 P at 1.53 Å, 2 Li at 2.00 Å
O ×4; neighbours 1 P at 1.54 Å, 1 Li at 2.00 Å, 1 Sb at 2.22 Å
O ×4; neighbours 1 P at 1.52 Å, 1 Li at 2.02 Å
O ×4; neighbours 1 P at 1.53 Å, 1 Li at 1.94 Å, 1 Sb at 2.27 Å
O ×4; neighbours 1 P at 1.59 Å, 1 Li at 2.09 Å, 1 Sb at 2.09 Å
O ×4; neighbours 1 P at 1.53 Å, 3 Li at 1.99–2.03 Å
O ×4; neighbours 1 P at 1.56 Å, 1 Li at 2.02 Å, 1 Sb at 2.14 Å
O ×4; neighbours 1 P at 1.57 Å, 1 Sb at 2.04 Å, 2 Li at 2.30–2.48 Å
O ×4; neighbours 1 P at 1.51 Å, 1 Li at 1.95 Å
O ×4; neighbours 1 P at 1.51 Å, 2 Li at 1.92 Å
Volume 154.2 Å³ per formula unit, formation energy -2.390 eV/atom

* * *

Crystal structure (±0.03 eV per atom)

### Li3Sb2P3O12
Space group P2_1/c (No. 14), 80 atoms in the conventional cell
Cell: a = 8.308 Å, b = 8.558 Å, c = 16.567 Å, β = 118.72 °
Li ×4 at 0.7244 0.5923 0.3110; neighbours 5 O at 1.92–2.40 Å
Li ×4 at 0.0450 0.8759 0.6637; neighbours 5 O at 1.95–2.31 Å
Li ×4 at 0.5105 0.2380 0.1714; neighbours 5 O at 1.92–2.46 Å
Sb ×4 at 0.1587 0.9537 0.8890; neighbours 5 O at 1.98–2.43 Å
Sb ×4 at 0.3436 0.5679 0.0892; neighbours 4 O at 2.00–2.19 Å
P ×4 at 0.9095 0.7486 0.4944; neighbours 4 O at 1.50–1.56 Å
P ×4 at 0.1953 0.5844 0.8070; neighbours 4 O at 1.49–1.58 Å
P ×4 at 0.6076 0.9247 0.2137; neighbours 4 O at 1.51–1.58 Å
O ×4 at 0.9322 0.1383 0.4547; neighbours 1 P at 1.52 Å, 1 Li at 2.06 Å, 1 Sb at 2.13 Å
O ×4 at 0.2439 0.0913 0.8166; neighbours 1 P at 1.55 Å, 1 Sb at 2.04 Å
O ×4 at 0.0688 0.3583 0.5716; neighbours 1 P at 1.50 Å, 1 Li at 1.92 Å, 1 Sb at 2.42 Å
O ×4 at 0.6029 0.4442 0.1714; neighbours 1 P at 1.56 Å, 2 Li at 1.92–2.40 Å, 1 Sb at 2.19 Å
O ×4 at 0.8923 0.6651 0.5721; neighbours 1 P at 1.54 Å, 1 Sb at 2.03 Å, 1 Li at 2.31 Å
O ×4 at 0.7033 0.0243 0.3051; neighbours 1 P at 1.58 Å, 1 Sb at 2.00 Å, 1 Li at 2.08 Å
O ×4 at 0.1612 0.7586 0.7831; neighbours 1 P at 1.53 Å, 2 Li at 2.00–2.46 Å, 1 Sb at 2.43 Å
O ×4 at 0.1519 0.5306 0.8801; neighbours 1 P at 1.49 Å, 1 Li at 1.95 Å
O ×4 at 0.5618 0.7632 0.2343; neighbours 1 P at 1.52 Å, 2 Li at 1.94–1.98 Å
O ×4 at 0.7263 0.8415 0.4407; neighbours 1 P at 1.56 Å, 1 Sb at 2.01 Å, 1 Li at 2.14 Å
O ×4 at 0.0892 0.4814 0.7177; neighbours 1 P at 1.58 Å, 1 Li at 1.93 Å, 1 Sb at 1.98 Å
O ×4 at 0.4451 0.0184 0.1453; neighbours 1 P at 1.51 Å, 2 Li at 1.95–1.97 Å
Volume 258.3 Å³ per formula unit, formation energy -46.23 eV per formula unit